# Relaxed crystal structure (computed, from a machine-learned potential, ±0.03 eV/atom)

Co2C2O7
Space group C2 (No. 5), 66 atoms in the conventional cell
Cell: a = 14.089 Å, b = 7.923 Å, c = 8.316 Å, β = 91.89 °
Co ×4 at 0.9870 0.0046 0.2931; neighbours 4 O at 1.73–1.91 Å
Co ×4 at 0.6661 0.0209 0.8666; neighbours 4 O at 1.72–1.94 Å
Co ×4 at 0.6583 0.0013 0.2781; neighbours 4 O at 1.77–1.89 Å
C ×4 at 0.6585 0.6603 0.2462; neighbours 3 O at 1.26–1.29 Å
C ×4 at 0.8231 0.1811 0.2337; neighbours 3 O at 1.26–1.30 Å
C ×4 at 0.9866 0.6495 0.2885; neighbours 3 O at 1.27–1.29 Å
O ×2 at 0.5000 0.5107 0.5000; neighbours 2 Co at 1.73 Å
O ×4 at 0.5912 0.6629 0.8125; neighbours 1 C at 1.29 Å, 1 Co at 1.87 Å
O ×4 at 0.6227 0.7792 0.3312; neighbours 1 C at 1.29 Å, 1 Co at 1.89 Å
O ×4 at 0.7244 0.8116 0.8016; neighbours 1 C at 1.26 Å, 1 Co at 1.94 Å
O ×4 at 0.6402 0.0113 0.0666; neighbours 2 Co at 1.72–1.77 Å
O ×4 at 0.7858 0.0617 0.3178; neighbours 1 C at 1.30 Å, 1 Co at 1.88 Å
O ×4 at 0.5554 0.0079 0.7275; neighbours 1 C at 1.27 Å, 1 Co at 1.91 Å
O ×4 at 0.8891 0.0293 0.7883; neighbours 1 C at 1.26 Å, 1 Co at 1.90 Å
O ×4 at 0.7565 0.1793 0.8015; neighbours 1 C at 1.28 Å, 1 Co at 1.88 Å
O ×4 at 0.5697 0.1560 0.3579; neighbours 1 C at 1.29 Å, 1 Co at 1.89 Å
O ×4 at 0.5537 0.2826 0.7654; neighbours 1 C at 1.27 Å, 1 Co at 1.91 Å
Volume 154.6 Å³ per formula unit, formation energy -1.192 eV/atom